Crystal structures (computed, from a machine-learned potential, ±0.7 kcal/mol per atom)

### XeOs2O6F10
Space group Pnma (No. 62), 76 atoms in the conventional cell
Cell: a = 12.643 Å, b = 11.385 Å, c = 7.528 Å
Os ×8 at 0.8225 0.5682 0.5104
Xe ×4 at 0.9494 0.7500 0.1269
O ×8 at 0.8372 0.4317 0.4261
O ×8 at 0.6907 0.5757 0.5498
O ×8 at 0.8739 0.5549 0.7176
F ×4 at 0.8175 0.7500 0.5672
F ×4 at 0.8346 0.7500 0.9735
F ×4 at 0.0174 0.7500 0.9127
F ×4 at 0.0885 0.7500 0.2043
F ×8 at 0.9640 0.5909 0.0833
F ×8 at 0.7935 0.6335 0.2727
F ×8 at 0.9598 0.6240 0.4274
Volume 270.9 Å³ per formula unit, formation energy -403 kcal/mol

---

### XeOsO4F6
Space group P-1 (No. 2), 24 atoms in the conventional cell
Cell: a = 5.054 Å, b = 7.678 Å, c = 9.198 Å, α = 79.74 °, β = 84.12 °, γ = 89.82 °
Os ×2 at 0.1254 0.6718 0.3629
Xe ×2 at 0.4412 0.7733 0.8405
O ×2 at 0.2792 0.9444 0.9056
O ×2 at 0.9866 0.2681 0.8049
O ×2 at 0.4314 0.7649 0.3455
O ×2 at 0.9429 0.7994 0.4666
F ×2 at 0.1246 0.6304 0.8777
F ×2 at 0.1880 0.5149 0.5697
F ×2 at 0.7281 0.5439 0.6876
F ×2 at 0.4654 0.3220 0.9635
F ×2 at 0.7637 0.9113 0.7928
F ×2 at 0.6464 0.1400 0.3560
Volume 174.7 Å³ per formula unit, formation energy -194 kcal/mol

---

### Pb5P3O12F
Space group P6_3 (No. 173), 42 atoms in the conventional cell
Cell: a = 9.726 Å, c = 7.301 Å
P ×6 at 0.6179 0.5935 0.2549
Pb ×6 at 0.9945 0.7641 0.2209
Pb ×2 at 0.3333 0.6667 0.4975
Pb ×2 at 0.6667 0.3333 0.5038
O ×6 at 0.7198 0.6404 0.4307
O ×6 at 0.2662 0.3511 0.5910
O ×6 at 0.5161 0.4105 0.2484
O ×6 at 0.5128 0.6696 0.2502
F ×2 at 0.0000 0.0000 0.0496
Volume 299.0 Å³ per formula unit, formation energy -1013 kcal/mol

GOF, G = V, Mn, Fe and Co, space group P2_1 (No. 4) (±3 kJ/mol per atom)

compound,a (Å),b (Å),c (Å),β (°),G–O distance (Å),formation energy from the elements (kJ/mol)
VOF,4.605,4.622,9.159,90.2,1.86,-817
MnOF,4.529,4.479,9.396,91.1,1.83,-679
FeOF,4.632,4.645,9.012,90.1,1.86,-604
CoOF,4.471,4.480,9.074,90.0,1.79,-449